Crystal structure (calculated, from a machine-learned potential, ±0.03 eV per atom)

BaMn4O8
Space group P-1 (No. 2), 13 atoms in the conventional cell
Cell: a = 5.356 Å, b = 5.599 Å, c = 6.815 Å, α = 75.49 °, β = 81.43 °, γ = 62.89 °
Ba ×1 at 0.0000 0.0000 0.0000; neighbours 12 O at 2.72–3.57 Å
Mn ×2 at 0.3589 0.3982 0.7591; neighbours 4 O at 1.68–1.75 Å
Mn ×2 at 0.6973 0.7681 0.6664; neighbours 5 O at 2.04–2.14 Å
O ×2 at 0.3455 0.1520 0.6506; neighbours 3 Mn at 1.75–2.12 Å, 1 Ba at 2.99 Å
O ×2 at 0.6751 0.4034 0.7030; neighbours 2 Mn at 1.69–2.05 Å, 1 Ba at 2.72 Å
O ×2 at 0.0926 0.7156 0.6977; neighbours 2 Mn at 1.69–2.04 Å, 1 Ba at 2.76 Å
O ×2 at 0.3432 0.2800 0.0111; neighbours 2 Mn at 1.68–2.14 Å, 3 Ba at 2.93–3.57 Å
Volume 176.0 Å³ per formula unit, formation energy -25.42 eV per formula unit